## Crystal structures (calculated, ±0.05 eV/atom)

Na2CoHgF6
Space group Fm-3m (No. 225), 40 atoms in the conventional cell
Cell: a = 8.453 Å
Na ×8 at 0.7500 0.7500 0.7500
Co ×4 at 0.0000 0.5000 0.0000
Hg ×4 at 0.5000 0.0000 0.5000
F ×24 at 0.5000 0.0000 0.2365
Volume 151.0 Å³ per formula unit, formation energy -2.196 eV/atom

Mg14LaSn
Space group Amm2 (No. 38), 32 atoms in the conventional cell
Cell: a = 10.386 Å, b = 6.449 Å, c = 11.431 Å
La ×2 at 0.5000 0.0000 0.6697
Mg ×2 at 0.0000 0.5000 0.6706
Mg ×2 at 0.0000 0.0000 0.6681
Mg ×4 at 0.5000 0.7422 0.4214
Mg ×4 at 0.0000 0.7542 0.4163
Mg ×8 at 0.2407 0.7492 0.5809
Mg ×4 at 0.2612 0.0000 0.3322
Mg ×4 at 0.2408 0.5000 0.3351
Sn ×2 at 0.5000 0.5000 0.6593
Volume 382.8 Å³ per formula unit, formation energy -0.057 eV/atom